## Relaxed crystal structure (calculated, from a machine-learned potential, ±5 kJ/mol per atom)

### Mg5Pd10Si16
Space group F-43m (No. 216), 124 atoms in the conventional cell
Cell: a = 12.506 Å
Mg ×16; neighbours 6 Pd at 2.78–2.90 Å, 3 Si at 3.15 Å, 3 Mg at 3.45 Å
Mg ×4; neighbours 10 Pd at 2.78–3.29 Å
Si ×48; neighbours 3 Si at 2.34–2.46 Å, 3 Pd at 2.38–2.56 Å
Si ×16; neighbours 3 Pd at 2.43 Å, 3 Si at 2.58 Å, 3 Mg at 3.15 Å
Pd ×24; neighbours 6 Si at 2.43–2.56 Å, 2 Pd at 2.82 Å, 3 Mg at 2.90–3.29 Å
Pd ×16; neighbours 3 Si at 2.38 Å, 4 Mg at 2.78 Å, 3 Pd at 2.82 Å
Volume 489.0 Å³ per formula unit, formation energy -1360 kJ/mol